## Crystal structure (computed, machine-learned potential, ±0.05 eV per atom)

### Cr3H
Space group C2 (No. 5), 8 atoms in the conventional cell
Cell: a = 7.237 Å, b = 4.196 Å, c = 2.548 Å, β = 90.41 °
Cr ×4 at 0.1725 0.8031 0.3321
Cr ×2 at 0.0000 0.3337 0.0000
H ×2 at 0.5000 0.5623 0.5000
Volume 38.7 Å³ per formula unit, formation energy 0.46 eV per formula unit